Crystal structures of MgTi3Nb3O12 (computed, ±3 kcal/mol)

a) P1, 209.2 Å³ per formula unit, energy above the lowest 0.0 kcal/mol
   Mg: 6 O at 1.90–2.16 Å
   Ti: 6 O at 1.78–2.65 Å, 0 to 1 Nb at 2.60–2.87 Å
   Nb: 6 O at 1.85–2.27 Å, 0 to 1 Nb at 2.71 Å, 0 to 2 Ti at 2.60–2.87 Å
   O: 1 to 3 Ti at 1.78–2.65 Å, 0 to 2 Nb at 1.85–2.27 Å, 0 to 1 Mg at 1.90–2.16 Å

b) P1, 209.4 Å³ per formula unit, energy above the lowest 5.0 kcal/mol
   Mg: 6 O at 1.90–2.08 Å
   Ti: 6 O at 1.86–2.31 Å, 0 to 1 Nb at 2.66–2.86 Å
   Nb: 6 O at 1.87–2.34 Å, 0 to 1 Nb at 2.76 Å, 0 to 1 Ti at 2.66–2.86 Å
   O: 0 to 1 Mg at 1.90–2.08 Å, 1 to 3 Ti at 1.86–2.31 Å, 0 to 2 Nb at 1.87–2.34 Å

c) P1, 207.6 Å³ per formula unit, energy above the lowest 0.0 kcal/mol
   Mg: 6 O at 1.89–2.07 Å
   Ti: 6 O at 1.80–2.62 Å, 0 to 1 Nb at 2.77 Å
   Nb: 6 O at 1.97–2.14 Å, 0 to 1 Nb at 2.74 Å, 0 to 1 Ti at 2.77 Å
   O: 1 to 3 Ti at 1.80–2.62 Å, 0 to 2 Nb at 1.97–2.14 Å, 0 to 1 Mg at 1.89–2.07 Å

Crystal structures of MgTi3O6 (±1.5 kcal/mol)

A) C2, 170.8 Å³ per formula unit, energy above the lowest 56.5 kcal/mol; a = 10.202 Å, b = 5.856 Å, c = 5.723 Å, β = 92.0 °
   Mg: 4 O at 1.95 Å
   Ti: 4 O at 1.80–2.01 Å
   O: 2 Ti at 1.80–2.01 Å, 0 to 1 Mg at 1.95 Å

B) Cm, 103.9 Å³ per formula unit, energy above the lowest 5.3 kcal/mol; a = 14.036 Å, b = 2.921 Å, c = 5.069 Å, β = 90.4 °
   Mg: 6 O at 1.97–2.20 Å
   Ti: 6 O at 1.91–2.14 Å
   O: 3 Ti at 1.91–2.14 Å, 0 to 2 Mg at 1.97–2.20 Å

C) Imm2, 98.4 Å³ per formula unit, energy above the lowest 6.5 kcal/mol; a = 2.919 Å, b = 12.179 Å, c = 5.536 Å
   Mg: 6 O at 2.03–2.05 Å
   Ti: 6 to 7 O at 1.95–2.62 Å
   O: 2 to 4 Ti at 1.95–2.62 Å, 0 to 2 Mg at 2.03–2.05 Å

D) C2, 111.7 Å³ per formula unit, energy above the lowest 46.2 kcal/mol; a = 14.700 Å, b = 3.101 Å, c = 4.910 Å, β = 93.5 °
   Mg: 6 O at 1.95–2.11 Å
   Ti: 5 to 6 O at 1.85–2.11 Å
   O: 0 to 2 Mg at 1.95–2.11 Å, 2 to 3 Ti at 1.85–2.11 Å

E) Cm, 103.6 Å³ per formula unit, energy above the lowest 0.0 kcal/mol; a = 13.820 Å, b = 2.928 Å, c = 5.135 Å, β = 94.5 °
   Mg: 6 O at 1.95–2.23 Å
   Ti: 6 O at 1.90–2.15 Å
   O: 3 Ti at 1.90–2.15 Å, 0 to 2 Mg at 1.95–2.23 Å

F) P1, 130.5 Å³ per formula unit, energy above the lowest 39.0 kcal/mol; a = 4.809 Å, b = 5.200 Å, c = 5.544 Å, α = 79.9 °, β = 73.5 °, γ = 83.3 °
   Mg: 5 O at 1.99–2.16 Å
   Ti: 4 to 5 O at 1.78–2.29 Å, 0 to 1 Ti at 2.75 Å
   O: 2 to 3 Ti at 1.78–2.29 Å, 0 to 1 Mg at 1.99–2.16 Å

G) P1, 142.7 Å³ per formula unit, energy above the lowest 45.6 kcal/mol; a = 4.973 Å, b = 5.343 Å, c = 5.670 Å, α = 85.2 °, β = 80.9 °, γ = 73.8 °
   Mg: 5 O at 1.98–2.08 Å
   Ti: 4 to 5 O at 1.77–2.12 Å
   O: 2 to 3 Ti at 1.77–2.12 Å, 0 to 1 Mg at 1.98–2.08 Å

Crystal structures of MgTi4S8 (±8 kJ/mol)

1) R-3m, 243.1 Å³ per formula unit, energy above the lowest 0.0 kJ/mol; a = 6.800 Å, c = 18.208 Å
   Mg (0.333, 0.667, 0.167): 6 S at 2.53 Å
   Ti (0.167, 0.833, 0.333): 6 S at 2.42–2.45 Å
   Ti (0.667, 0.333, 0.333): 6 S at 2.43 Å
   S (0.165, 0.835, 0.080): 3 Ti at 2.43–2.45 Å, 1 Mg at 2.53 Å
   S (0.667, 0.333, 0.078): 3 Ti at 2.42 Å

2) F-43m, 253.1 Å³ per formula unit, energy above the lowest 21.0 kJ/mol; a = 10.041 Å
   Mg (0.250, 0.250, 0.250): 4 S at 2.36 Å
   Ti (0.133, 0.633, 0.367): 6 S at 2.40–2.49 Å
   S (0.114, 0.114, 0.114): 1 Mg at 2.36 Å, 3 Ti at 2.49 Å
   S (0.128, 0.872, 0.372): 3 Ti at 2.40 Å

3) R-3m, 238.8 Å³ per formula unit, energy above the lowest 18.1 kJ/mol; a = 6.986 Å, c = 16.947 Å
   Mg (0.333, 0.667, 0.667): 6 S at 2.50 Å
   Ti (0.500, 0.500, 0.000): 6 S at 2.43–2.45 Å
   Ti (0.667, 0.333, 0.833): 6 S at 2.43 Å
   S (0.667, 0.333, 0.586): 3 Ti at 2.43 Å
   S (0.830, 0.661, 0.916): 3 Ti at 2.43–2.45 Å, 1 Mg at 2.50 Å

Crystal structures of MgTi5 (±7 meV/atom)

1) P-62m, 107.7 Å³ per formula unit, energy above the lowest 37 meV/atom
   Mg: 12 Ti at 2.92–2.96 Å
   Ti: 2 Mg at 2.92 Å, 10 Ti at 2.92–2.96 Å
   Ti: 9 Ti at 2.92–2.96 Å, 3 Mg at 2.96 Å

2) Cm, 108.2 Å³ per formula unit, energy above the lowest 23 meV/atom
   Mg: 10 Ti at 2.90–3.03 Å, 2 Mg at 2.93 Å
   Ti: 10 Ti at 2.86–3.03 Å, 2 Mg at 3.00 Å
   Ti: 9 Ti at 2.89–3.00 Å, 3 Mg at 2.90–2.98 Å
   Ti: 10 Ti at 2.87–3.02 Å, 2 Mg at 2.96 Å
   Ti: 11 Ti at 2.87–3.02 Å, 1 Mg at 2.96 Å
   Ti: 10 Ti at 2.86–3.03 Å, 2 Mg at 3.03 Å

3) Amm2, 108.2 Å³ per formula unit, energy above the lowest 36 meV/atom
   Mg: 2 Mg at 2.93 Å, 10 Ti at 2.95–3.04 Å
   Ti: 12 Ti at 2.90–2.93 Å
   Ti: 8 Ti at 2.90–3.07 Å, 4 Mg at 2.97 Å
   Ti: 10 Ti at 2.91–3.07 Å, 2 Mg at 2.95 Å
   Ti: 10 Ti at 2.87–2.94 Å, 2 Mg at 2.96 Å
   Ti: 10 Ti at 2.87–2.93 Å, 2 Mg at 3.04 Å

4) P-6m2, 109.0 Å³ per formula unit, energy above the lowest 0 meV/atom
   Mg: 6 Mg at 2.96 Å, 6 Ti at 3.09 Å
   Ti: 9 Ti at 2.83–2.96 Å, 3 Mg at 3.09 Å
   Ti: 12 Ti at 2.83–2.96 Å
   Ti: 12 Ti at 2.90–2.96 Å

Crystal structures of MgTi6H4O14

A) P1, 251.9 Å³ per formula unit, energy above the lowest 0 meV/atom; a = 3.856 Å, b = 7.151 Å, c = 9.288 Å, α = 79.6 °, β = 89.7 °, γ = 89.7 °
   Mg: 5 O at 2.02–2.15 Å
   Ti: 6 O at 1.73–2.30 Å, 0 to 2 Ti at 2.86 Å
   H: 1 O at 0.97 Å
   O: 1 to 4 Ti at 1.73–2.30 Å, 0 to 2 Mg at 2.02–2.15 Å, 0 to 2 H at 0.97 Å

B) P1, 254.5 Å³ per formula unit, energy above the lowest 26 meV/atom; a = 3.902 Å, b = 7.288 Å, c = 9.126 Å, α = 78.7 °, β = 89.6 °, γ = 89.2 °
   Mg: 5 O at 1.95–2.13 Å
   Ti: 6 O at 1.73–2.42 Å, 0 to 3 Ti at 2.80–2.90 Å
   H: 1 O at 0.97–1.00 Å
   O: 1 to 4 Ti at 1.73–2.42 Å, 0 to 2 Mg at 1.95–2.13 Å, 0 to 2 H at 0.97–1.00 Å

C) P1, 268.2 Å³ per formula unit, energy above the lowest 63 meV/atom; a = 3.895 Å, b = 7.539 Å, c = 9.342 Å, α = 101.5 °, β = 90.1 °, γ = 93.6 °
   Mg: 6 O at 2.03–2.25 Å
   Ti: 5 to 6 O at 1.72–2.69 Å, 0 to 2 Ti at 2.80–2.82 Å
   H: 1 O at 0.97–1.02 Å
   O: 0 to 4 Ti at 1.72–2.69 Å, 0 to 2 Mg at 2.03–2.25 Å, 0 to 2 H at 0.97–1.02 Å

D) P1, 251.7 Å³ per formula unit, energy above the lowest 9 meV/atom; a = 3.873 Å, b = 7.183 Å, c = 9.192 Å, α = 79.9 °, β = 89.8 °, γ = 88.8 °
   Mg: 5 O at 2.04–2.11 Å
   Ti: 6 O at 1.75–2.31 Å, 0 to 2 Ti at 2.85 Å
   H: 1 O at 0.97–1.02 Å
   O: 1 to 4 Ti at 1.75–2.31 Å, 0 to 2 Mg at 2.04–2.11 Å, 0 to 2 H at 0.97–1.02 Å

Crystal structures of MgTiF5 (±1.1 kcal/mol)

a) C2/c, 87.1 Å³ per formula unit, energy above the lowest 0.0 kcal/mol; a = 8.466 Å, b = 6.207 Å, c = 7.380 Å, β = 116.1 °
   Mg (0.500, 0.027, 0.250): 5 F at 1.93–2.10 Å
   Ti (0.000, 0.000, 0.500): 6 F at 1.89–2.03 Å
   F (0.500, 0.635, 0.750): 2 Ti at 2.03 Å, 1 Mg at 2.10 Å
   F (0.753, 0.963, 0.864): 1 Ti at 1.89 Å, 1 Mg at 1.93 Å
   F (0.479, 0.191, 0.550): 1 Mg at 1.95 Å, 1 Ti at 1.97 Å
b) P2_1/c, 86.8 Å³ per formula unit, energy above the lowest 2.0 kcal/mol; a = 5.150 Å, b = 9.588 Å, c = 7.426 Å, β = 108.8 °
   Mg (0.521, 0.012, 0.222): 6 F at 1.92–2.18 Å
   Ti (0.102, 0.759, 0.373): 6 F at 1.89–2.04 Å
   F (0.402, 0.887, 0.386): 1 Mg at 1.94 Å, 1 Ti at 1.95 Å
   F (0.359, 0.607, 0.490): 1 Ti at 1.97 Å, 2 Mg at 2.01–2.08 Å
   F (0.150, 0.403, 0.231): 1 Ti at 1.89 Å, 1 Mg at 1.92 Å
   F (0.215, 0.139, 0.166): 1 Mg at 1.93 Å, 1 Ti at 1.94 Å
   F (0.179, 0.673, 0.144): 2 Ti at 2.03 Å, 1 Mg at 2.18 Å